Mixtures of solids and their lowest-energy products at 0 K (calculated)

GeTe + CeTe2 = Ge + CeTe3   -2 ± 18 kJ/mol
YbF3 + UF6: no products of lower energy found
YI3 + Ir: no products of lower energy found

GeTe + OsTe2: no products of lower energy found
4 PbCl2 + 3 Nb → 4 Pb + Nb3Cl8   -179 ± 30 kJ/mol
3 VCl5 + 5 Pm → 3 V + 5 PmCl3   -3053 ± 40 kJ/mol

Crystal structures of Na4Ge2Te5 (±7 kJ/mol)

a) P2_1/c, 333.8 Å³ per formula unit, relative energy 2.3 kJ/mol; a = 13.998 Å, b = 12.813 Å, c = 14.907 Å, β = 92.8 °
   Na: 6 Te at 3.08–3.76 Å, 0 to 2 Na at 4.11–4.13 Å
   Ge: 1 Ge at 2.44 Å, 3 Te at 2.53–2.64 Å
   Te: 1 to 2 Ge at 2.53–2.64 Å, 4 to 5 Na at 3.08–3.76 Å

b) P-1, 333.1 Å³ per formula unit, relative energy 0.0 kJ/mol; a = 7.845 Å, b = 9.540 Å, c = 10.593 Å, α = 68.5 °, β = 70.8 °, γ = 67.9 °
   Na: 6 Te at 3.11–3.64 Å, 1 to 2 Na at 3.88–4.13 Å
   Ge: 1 Ge at 2.44 Å, 3 Te at 2.54–2.64 Å
   Te: 1 to 2 Ge at 2.54–2.64 Å, 4 to 5 Na at 3.11–3.64 Å